Relaxed crystal structures (calculated, ±0.7 kcal/mol per atom)

### MgV4O6F6
Space group P1 (No. 1), 17 atoms in the conventional cell
Cell: a = 5.034 Å, b = 5.076 Å, c = 9.243 Å, α = 75.95 °, β = 75.73 °, γ = 61.35 °
Mg ×1 at 0.5898 0.6052 0.1949
V ×1 at 0.9684 0.0277 0.9884
V ×1 at 0.7480 0.7301 0.7391
V ×1 at 0.4842 0.4483 0.5147
V ×1 at 0.2775 0.2400 0.2370
O ×1 at 0.8151 0.9742 0.8682
O ×1 at 0.2932 0.4584 0.3607
O ×1 at 0.7002 0.5509 0.6314
O ×1 at 0.2438 0.0157 0.1323
O ×1 at 0.5209 0.1357 0.6265
O ×1 at 0.6299 0.2595 0.1156
F ×1 at 0.1177 0.7387 0.6156
F ×1 at 0.9833 0.6316 0.1232
F ×1 at 0.3992 0.7760 0.8898
F ×1 at 0.5007 0.8488 0.3631
F ×1 at 0.9989 0.3887 0.8717
F ×1 at 0.8542 0.2955 0.3636
Volume 198.7 Å³ per formula unit, formation energy -1093 kcal/mol

---

### MgV4O7F5
Space group P1 (No. 1), 17 atoms in the conventional cell
Cell: a = 4.912 Å, b = 5.324 Å, c = 8.778 Å, α = 93.08 °, β = 105.24 °, γ = 116.97 °
Mg ×1 at 0.1977 0.0209 0.3990
V ×1 at 0.4989 0.7249 0.2421
V ×1 at 0.0071 0.5022 0.5108
V ×1 at 0.5473 0.2794 0.7726
V ×1 at 0.0212 0.9776 0.0096
O ×1 at 0.2265 0.3223 0.5572
O ×1 at 0.8747 0.9529 0.1881
O ×1 at 0.2392 0.8176 0.0546
O ×1 at 0.8297 0.4250 0.6836
O ×1 at 0.2037 0.6155 0.3273
O ×1 at 0.7255 0.1833 0.9212
O ×1 at 0.7860 0.6760 0.4185
F ×1 at 0.3689 0.3663 0.1145
F ×1 at 0.6198 0.1343 0.3739
F ×1 at 0.3601 0.9031 0.6197
F ×1 at 0.6160 0.6322 0.8777
F ×1 at 0.1286 0.0861 0.8118
Volume 193.4 Å³ per formula unit, formation energy -1050 kcal/mol

---

### MgV4O6F6
Space group P1 (No. 1), 17 atoms in the conventional cell
Cell: a = 4.996 Å, b = 5.095 Å, c = 9.227 Å, α = 76.99 °, β = 76.87 °, γ = 61.57 °
Mg ×1 at 0.8931 0.9058 0.3086
V ×1 at 0.9817 0.0668 0.9823
V ×1 at 0.2540 0.2912 0.2312
V ×1 at 0.5143 0.4409 0.5155
V ×1 at 0.7262 0.7588 0.7437
O ×1 at 0.2145 0.6109 0.1324
O ×1 at 0.0311 0.1704 0.1493
O ×1 at 0.5312 0.7287 0.6345
O ×1 at 0.4963 0.2305 0.3800
O ×1 at 0.7811 0.3835 0.8822
O ×1 at 0.7164 0.1450 0.6289
F ×1 at 0.2405 0.8391 0.3957
F ×1 at 0.3895 0.9937 0.8844
F ×1 at 0.1177 0.5092 0.6300
F ×1 at 0.9940 0.7844 0.8670
F ×1 at 0.8642 0.5134 0.3752
F ×1 at 0.6419 0.0027 0.1307
Volume 199.3 Å³ per formula unit, formation energy -1095 kcal/mol

---

### MgVOF2
Space group Amm2 (No. 38), 10 atoms in the conventional cell
Cell: a = 3.386 Å, b = 4.070 Å, c = 9.329 Å
Mg ×2 at 0.0000 0.5000 0.8629
V ×2 at 0.5000 0.5000 0.5200
O ×2 at 0.5000 0.5000 0.9644
F ×2 at 0.0000 0.5000 0.6577
F ×2 at 0.0000 0.0000 0.8761
Volume 64.3 Å³ per formula unit, formation energy -335 kcal/mol

---

### MgV4O8F4
Space group P1 (No. 1), 17 atoms in the conventional cell
Cell: a = 4.987 Å, b = 5.324 Å, c = 8.822 Å, α = 81.65 °, β = 76.92 °, γ = 66.91 °
Mg ×1 at 0.8107 0.9786 0.3443
V ×1 at 0.0522 0.9691 0.9866
V ×1 at 0.1465 0.4022 0.2421
V ×1 at 0.4751 0.5143 0.5055
V ×1 at 0.8061 0.6243 0.7802
O ×1 at 0.2234 0.6258 0.1008
O ×1 at 0.1016 0.4953 0.6464
O ×1 at 0.0853 0.1554 0.1705
O ×1 at 0.5381 0.6311 0.6563
O ×1 at 0.4141 0.2976 0.3601
O ×1 at 0.9765 0.8484 0.8463
O ×1 at 0.8138 0.5845 0.3616
O ×1 at 0.8365 0.3728 0.9140
F ×1 at 0.2168 0.8145 0.4062
F ×1 at 0.4458 0.9371 0.8771
F ×1 at 0.7028 0.9964 0.1317
F ×1 at 0.7298 0.1401 0.5489
Volume 209.5 Å³ per formula unit, formation energy -1033 kcal/mol

---

### MgV4O7F5
Space group P1 (No. 1), 17 atoms in the conventional cell
Cell: a = 5.046 Å, b = 5.310 Å, c = 8.856 Å, α = 72.58 °, β = 89.41 °, γ = 62.18 °
Mg ×1 at 0.4388 0.1249 0.1466
V ×1 at 0.7747 0.4613 0.2442
V ×1 at 0.9531 0.9934 0.9893
V ×1 at 0.5394 0.0006 0.5016
V ×1 at 0.2628 0.5326 0.7460
O ×1 at 0.8933 0.7688 0.5784
O ×1 at 0.9058 0.7913 0.1665
O ×1 at 0.3992 0.7563 0.6664
O ×1 at 0.5474 0.2744 0.3070
O ×1 at 0.5661 0.2664 0.9357
O ×1 at 0.0238 0.7726 0.8809
O ×1 at 0.9882 0.2808 0.1269
F ×1 at 0.5151 0.7895 0.3555
F ×1 at 0.4144 0.7974 0.0777
F ×1 at 0.4645 0.2613 0.6260
F ×1 at 0.0724 0.2682 0.8367
F ×1 at 0.0661 0.2475 0.4312
Volume 197.9 Å³ per formula unit, formation energy -1073 kcal/mol